# Crystal structures of Li6TeO6 (computed, ±8 kJ/mol)

1) R-3, 123.5 Å³ per formula unit, relative energy 0.0 kJ/mol
   Li: 5 O at 1.93–2.40 Å
   Te: 6 O at 1.92 Å
   O: 1 Te at 1.92 Å, 5 Li at 1.93–2.40 Å

2) R-3, 126.1 Å³ per formula unit, relative energy 80.5 kJ/mol
   Li: 4 O at 1.89–2.08 Å
   Te: 6 O at 1.92 Å
   O: 4 Li at 1.89–2.08 Å, 1 Te at 1.92 Å